# Crystal structures (calculated, machine-learned potential, ±0.05 eV per atom)

MnFe4Si3
Space group Amm2 (No. 38), 32 atoms in the conventional cell
Cell: a = 4.691 Å, b = 11.653 Å, c = 6.812 Å
Mn ×4 at 0.0000 0.1149 0.1152; neighbours 5 Si at 2.38–2.60 Å, 1 Mn at 2.68 Å, 9 Fe at 2.78–2.93 Å
Fe ×8 at 0.7508 0.1686 0.4991; neighbours 6 Fe at 2.34–2.91 Å, 6 Si at 2.36–2.40 Å, 2 Mn at 2.89–2.93 Å
Fe ×2 at 0.0000 0.0000 0.7576; neighbours 5 Si at 2.32–2.56 Å, 2 Mn at 2.78 Å, 8 Fe at 2.85–2.89 Å
Fe ×4 at 0.5000 0.8811 0.8807; neighbours 5 Si at 2.33–2.58 Å, 8 Fe at 2.77–2.91 Å, 2 Mn at 2.84 Å
Fe ×2 at 0.5000 0.0000 0.2493; neighbours 5 Si at 2.33–2.58 Å, 4 Mn at 2.85 Å, 6 Fe at 2.85 Å
Si ×4 at 0.0000 0.8021 0.7966; neighbours 7 Fe at 2.32–2.58 Å, 2 Mn at 2.38–2.51 Å
Si ×2 at 0.0000 0.0000 0.4077; neighbours 7 Fe at 2.37–2.58 Å, 2 Mn at 2.40 Å
Si ×4 at 0.5000 0.1979 0.1987; neighbours 7 Fe at 2.33–2.47 Å, 2 Mn at 2.60 Å
Si ×2 at 0.5000 0.0000 0.6053; neighbours 9 Fe at 2.33–2.56 Å
Volume 93.1 Å³ per formula unit, formation energy -2.33 eV per formula unit

CuAu2Zn
Space group P2/m (No. 10), 8 atoms in the conventional cell
Cell: a = 4.506 Å, b = 2.920 Å, c = 8.957 Å, β = 92.62 °
Zn ×2 at 0.2058 0.0000 0.8829; neighbours 8 Au at 2.68–2.73 Å, 3 Zn at 2.86–2.92 Å
Cu ×2 at 0.6972 0.0000 0.6112; neighbours 3 Cu at 2.61–2.92 Å, 8 Au at 2.68–2.69 Å
Au ×2 at 0.1979 0.5000 0.6312; neighbours 6 Cu at 2.68–2.69 Å, 2 Zn at 2.68 Å, 5 Au at 2.89–3.11 Å
Au ×2 at 0.7028 0.5000 0.8617; neighbours 2 Cu at 2.68 Å, 6 Zn at 2.69–2.73 Å, 5 Au at 2.92–3.15 Å
Volume 58.9 Å³ per formula unit, formation energy -0.72 eV per formula unit

Sc4Mn4Si7
Space group I4/mmm (No. 139), 60 atoms in the conventional cell
Cell: a = 13.128 Å, c = 5.076 Å
Sc ×8 at 0.6966 0.5000 0.5000; neighbours 7 Si at 2.74–2.88 Å, 4 Mn at 3.09 Å, 6 Sc at 3.21–3.65 Å
Sc ×8 at 0.8613 0.8613 0.5000; neighbours 7 Si at 2.75–2.87 Å, 4 Mn at 3.07 Å, 6 Sc at 3.21–3.64 Å
Mn ×16 at 0.1482 0.6482 0.2500; neighbours 6 Si at 2.40–2.45 Å, 2 Mn at 2.54 Å, 4 Sc at 3.07–3.09 Å
Si ×8 at 0.9102 0.5000 0.5000; neighbours 1 Si at 2.36 Å, 4 Mn at 2.45 Å, 1 Sc at 2.80 Å
Si ×4 at 0.0000 0.0000 0.2495; neighbours 2 Si at 2.53 Å, 8 Sc at 2.87 Å
Si ×8 at 0.2047 0.5000 0.0000; neighbours 4 Mn at 2.44 Å, 4 Sc at 2.75–2.85 Å
Si ×8 at 0.7082 0.7082 0.5000; neighbours 4 Mn at 2.40 Å, 5 Sc at 2.74–2.85 Å
Volume 218.7 Å³ per formula unit, formation energy -9.37 eV per formula unit

Rb
Space group P1 (No. 1), 4 atoms in the conventional cell
Cell: a = 4.867 Å, b = 8.176 Å, c = 8.925 Å, α = 93.97 °, β = 95.61 °, γ = 97.34 °
Rb ×1 at 0.3874 0.2494 0.1296; neighbours 12 Rb at 4.84–5.42 Å
Rb ×1 at 0.1108 0.7502 0.3705; neighbours 12 Rb at 4.84–5.43 Å
Rb ×1 at 0.6108 0.7506 0.8701; neighbours 12 Rb at 4.85–5.42 Å
Rb ×1 at 0.8911 0.2497 0.6298; neighbours 12 Rb at 4.84–5.43 Å
Volume 87.4 Å³ per formula unit, formation energy 0.00 eV per formula unit